# Relaxed crystal structures (computed, ±0.03 eV/atom)

BaWO4
Space group I4_1/a (No. 88), 24 atoms in the conventional cell, origin choice 2
Cell: a = 5.604 Å, c = 12.624 Å
Ba ×4 at 0.0000 0.2500 0.1250; neighbours 8 O at 2.73–2.76 Å
W ×4 at 0.5000 0.7500 0.1250; neighbours 4 O at 1.78 Å
O ×16 at 0.2682 0.1239 0.9538; neighbours 1 W at 1.78 Å, 2 Ba at 2.73–2.76 Å
Volume 99.1 Å³ per formula unit, formation energy -2.835 eV/atom

BaWO4
Space group I4_1/amd (No. 141), 24 atoms in the conventional cell, origin choice 2
Cell: a = 7.982 Å, c = 7.134 Å
Ba ×4 at 0.5000 0.7500 0.8750; neighbours 8 O at 2.68–2.84 Å
W ×4 at 0.0000 0.2500 0.8750; neighbours 4 O at 1.78 Å
O ×16 at 0.5000 0.0743 0.7783; neighbours 1 W at 1.78 Å, 2 Ba at 2.68–2.84 Å
Volume 113.6 Å³ per formula unit, formation energy -2.785 eV/atom